# Relaxed crystal structures (computed, ±0.05 eV per atom)

LiRhAl2
Space group Fm-3m (No. 225), 16 atoms in the conventional cell
Cell: a = 5.980 Å
Li ×4 at 0.0000 0.0000 0.0000; neighbours 8 Al at 2.59 Å, 6 Rh at 2.99 Å
Al ×8 at 0.2500 0.2500 0.7500; neighbours 4 Rh at 2.59 Å, 4 Li at 2.59 Å, 6 Al at 2.99 Å
Rh ×4 at 0.0000 0.5000 0.0000; neighbours 8 Al at 2.59 Å, 6 Li at 2.99 Å
Volume 53.5 Å³ per formula unit, formation energy −2.77 eV per formula unit
Same arrangement of atoms: V2MoRe, Tm2IrAg, TiRu2Sn, ScCu2Cd

---

LiRh2Al
Space group Fm-3m (No. 225), 16 atoms in the conventional cell
Cell: a = 5.851 Å
Li ×4 at 0.0000 0.0000 0.5000; neighbours 8 Rh at 2.53 Å, 6 Al at 2.93 Å
Al ×4 at 0.0000 0.0000 0.0000; neighbours 8 Rh at 2.53 Å, 6 Li at 2.93 Å
Rh ×8 at 0.2500 0.7500 0.2500; neighbours 4 Al at 2.53 Å, 4 Li at 2.53 Å, 6 Rh at 2.93 Å
Volume 50.1 Å³ per formula unit, formation energy −2.49 eV per formula unit
Same arrangement of atoms: Ho2IrPd, TiAu2Zn, Tm2IrAg, ScZrTc2

---

# Relaxed crystal structures (±1.2 kcal/mol per atom)

LiRuAl2
Space group Fm-3m (No. 225), 16 atoms in the conventional cell
Cell: a = 5.984 Å
Li ×4 at 0.5000 0.5000 0.0000
Al ×8 at 0.7500 0.7500 0.2500
Ru ×4 at 0.0000 0.5000 0.0000
Volume 53.6 Å³ per formula unit, formation energy -42 kcal/mol

LiSc2Al
Space group P4/mmm (No. 123), 4 atoms in the conventional cell
Cell: a = 4.788 Å, c = 3.466 Å
Li ×1 at 0.0000 0.0000 0.0000
Sc ×2 at 0.5000 0.0000 0.5000
Al ×1 at 0.5000 0.5000 0.0000
Volume 79.4 Å³ per formula unit, formation energy -20 kcal/mol

LiSm2Al
Space group Fm-3m (No. 225), 16 atoms in the conventional cell
Cell: a = 7.363 Å
Li ×4 at 0.5000 0.5000 0.5000
Sm ×8 at 0.7500 0.2500 0.2500
Al ×4 at 0.0000 0.0000 0.0000
Volume 99.8 Å³ per formula unit, formation energy -20 kcal/mol

LiTcAl2
Space group Fm-3m (No. 225), 16 atoms in the conventional cell
Cell: a = 6.052 Å
Li ×4 at 0.0000 0.0000 0.0000
Al ×8 at 0.2500 0.2500 0.2500
Tc ×4 at 0.0000 0.5000 0.0000
Volume 55.4 Å³ per formula unit, formation energy -21 kcal/mol

LiAlTe2
Space group I-42d (No. 122), 16 atoms in the conventional cell
Cell: a = 6.302 Å, c = 11.698 Å
Li ×4 at 0.0000 0.0000 0.5000
Al ×4 at 0.5000 0.5000 0.5000
Te ×8 at 0.2500 0.2662 0.3750
Volume 116.1 Å³ per formula unit, formation energy -80 kcal/mol

LiZn2Al
Space group Fm-3m (No. 225), 16 atoms in the conventional cell
Cell: a = 6.209 Å
Li ×4 at 0.5000 0.5000 0.0000
Al ×4 at 0.0000 0.0000 0.5000
Zn ×8 at 0.7500 0.7500 0.2500
Volume 59.8 Å³ per formula unit, formation energy -10 kcal/mol